## Crystal structures (calculated, ±0.05 eV/atom)

CsH3P2N
Space group P2_1/c (No. 14), 28 atoms in the conventional cell
Cell: a = 6.631 Å, b = 12.371 Å, c = 6.566 Å, β = 105.51 °
Cs ×4; neighbours 2 N at 3.24–3.39 Å, 8 P at 3.63–3.82 Å
P ×4; neighbours 2 P at 2.14 Å, 4 Cs at 3.65–3.82 Å
P ×4; neighbours 2 P at 2.14 Å, 4 Cs at 3.63–3.71 Å
H ×4; neighbours 1 N at 1.02 Å
H ×4; neighbours 1 N at 1.02 Å
H ×4; neighbours 1 N at 1.02 Å
N ×4; neighbours 3 H at 1.02 Å, 2 Cs at 3.24–3.39 Å
Volume 129.7 Å³ per formula unit, formation energy -0.391 eV/atom

Sr2MgLa2MnO8
Space group C2/m (No. 12), 56 atoms in the conventional cell
Cell: a = 13.125 Å, b = 3.821 Å, c = 15.309 Å, β = 107.34 °
Sr ×4; neighbours 9 O at 2.51–2.75 Å
Sr ×4; neighbours 9 O at 2.50–2.78 Å
La ×4; neighbours 9 O at 2.36–2.79 Å
La ×4; neighbours 9 O at 2.34–2.71 Å
Mg ×4; neighbours 6 O at 1.91–2.28 Å
Mn ×4; neighbours 6 O at 1.82–1.99 Å
O ×2; neighbours 2 Mn at 1.90 Å, 4 Sr at 2.62 Å
O ×4; neighbours 1 Mn at 1.82 Å, 1 Mg at 2.00 Å, 2 La at 2.58 Å, 2 Sr at 2.63 Å
O ×2; neighbours 2 Mg at 1.94 Å, 4 La at 2.56 Å
O ×4; neighbours 1 Mn at 1.92 Å, 5 Sr at 2.51–2.74 Å
O ×4; neighbours 1 Mn at 1.99 Å, 3 Sr at 2.50–2.75 Å, 2 La at 2.71 Å
O ×4; neighbours 1 Mg at 2.28 Å, 5 La at 2.36–2.79 Å
O ×4; neighbours 1 Mg at 2.14 Å, 3 La at 2.34–2.69 Å, 2 Sr at 2.78 Å
O ×4; neighbours 2 Mn at 1.91 Å, 1 La at 2.60 Å, 3 Sr at 2.61–2.68 Å
O ×4; neighbours 2 Mg at 1.91 Å, 3 La at 2.49–2.62 Å, 1 Sr at 2.61 Å
Volume 183.2 Å³ per formula unit, formation energy -3.154 eV/atom


## Crystal structures (±1.2 kcal/mol per atom)

Si2N3
Space group Cmc2_1 (No. 36), 20 atoms in the conventional cell
Cell: a = 9.153 Å, b = 5.453 Å, c = 4.886 Å
Si ×8 at 0.1786 0.1576 0.4914; neighbours 4 N at 1.70–1.74 Å
N ×8 at 0.2187 0.1190 0.8325; neighbours 3 Si at 1.72–1.74 Å
N ×4 at 0.5000 0.2558 0.9822; neighbours 2 Si at 1.70 Å
Volume 61.0 Å³ per formula unit, formation energy -79 kcal/mol

Sc3Fe2Si6
Space group Cmce (No. 64), 88 atoms in the conventional cell
Cell: a = 5.070 Å, b = 18.301 Å, c = 14.487 Å
Sc ×8 at 0.5000 0.4657 0.8220; neighbours 8 Si at 2.70–2.93 Å, 3 Fe at 3.02–3.23 Å, 4 Sc at 3.18–4.24 Å
Sc ×8 at 0.5000 0.2126 0.8182; neighbours 7 Si at 2.67–2.87 Å, 3 Fe at 3.00–3.21 Å, 5 Sc at 3.21–3.66 Å
Sc ×8 at 0.5000 0.1255 0.5910; neighbours 8 Si at 2.65–2.93 Å, 4 Fe at 2.92–2.98 Å, 5 Sc at 3.18–4.24 Å
Fe ×8 at 0.5000 0.0437 0.8784; neighbours 6 Si at 2.33–2.44 Å, 6 Sc at 2.98–3.23 Å
Fe ×8 at 0.2500 0.2500 0.5000; neighbours 6 Si at 2.36–2.39 Å, 2 Fe at 2.54 Å, 4 Sc at 2.92–3.00 Å
Si ×8 at 0.5000 0.3587 0.4896; neighbours 3 Fe at 2.36–2.41 Å, 2 Si at 2.46–2.62 Å, 3 Sc at 2.80 Å
Si ×8 at 0.2500 0.0895 0.7500; neighbours 2 Fe at 2.40 Å, 2 Si at 2.54 Å, 6 Sc at 2.71–2.80 Å
Si ×8 at 0.2456 0.5000 0.5000; neighbours 2 Fe at 2.33 Å, 2 Si at 2.49–2.58 Å, 4 Sc at 2.93 Å
Si ×8 at 0.5000 0.2744 0.6361; neighbours 2 Fe at 2.39 Å, 2 Si at 2.51–2.62 Å, 4 Sc at 2.80–2.87 Å
Si ×8 at 0.5000 0.4116 0.6458; neighbours 1 Fe at 2.44 Å, 2 Si at 2.46–2.51 Å, 3 Sc at 2.74–2.76 Å
Si ×8 at 0.5000 0.3374 0.9143; neighbours 2 Fe at 2.39 Å, 3 Sc at 2.65–2.70 Å
Volume 168.0 Å³ per formula unit, formation energy -120 kcal/mol

CH6N4S
Space group P2_1/c (No. 14), 48 atoms in the conventional cell
Cell: a = 4.653 Å, b = 15.320 Å, c = 7.132 Å, β = 122.30 °
H ×4 at 0.9791 0.6002 0.0391; neighbours 1 N at 1.02 Å
H ×4 at 0.3337 0.5414 0.1604; neighbours 1 N at 1.02 Å
H ×4 at 0.0534 0.5231 0.3588; neighbours 1 N at 1.02 Å
H ×4 at 0.9669 0.7298 0.7847; neighbours 1 N at 1.02 Å
H ×4 at 0.5350 0.7961 0.8989; neighbours 1 N at 1.02 Å
H ×4 at 0.6876 0.8089 0.6586; neighbours 1 N at 1.02 Å
C ×4 at 0.3504 0.8742 0.0430; neighbours 2 N at 1.33 Å, 1 S at 1.71 Å
S ×4 at 0.3352 0.5980 0.7700; neighbours 1 C at 1.71 Å
N ×4 at 0.8204 0.0774 0.1415; neighbours 1 H at 1.02 Å, 1 C at 1.34 Å, 1 N at 1.41 Å
N ×4 at 0.7842 0.0940 0.3218; neighbours 2 H at 1.02 Å, 1 N at 1.41 Å
N ×4 at 0.5190 0.8060 0.0349; neighbours 1 H at 1.02 Å, 1 C at 1.33 Å, 1 N at 1.40 Å
N ×4 at 0.2803 0.2473 0.7799; neighbours 2 H at 1.02 Å, 1 N at 1.40 Å
Volume 107.4 Å³ per formula unit, formation energy 4 kcal/mol

Ge7N2O15
Space group C2/c (No. 15), 96 atoms in the conventional cell
Cell: a = 13.556 Å, b = 7.207 Å, c = 14.948 Å, β = 101.23 °
Ge ×8 at 0.0362 0.9235 0.8518; neighbours 4 O at 1.71–1.84 Å
Ge ×8 at 0.1856 0.9472 0.6233; neighbours 4 O at 1.72–1.76 Å
Ge ×8 at 0.2455 0.5275 0.6611; neighbours 4 O at 1.72–1.77 Å
Ge ×4 at 0.2500 0.7500 0.0000; neighbours 6 O at 1.79–2.17 Å
N ×8 at 0.4503 0.0719 0.5809; neighbours 1 O at 1.35 Å
O ×8 at 0.2653 0.9981 0.7256; neighbours 2 Ge at 1.73 Å
O ×4 at 0.5000 0.3021 0.7500; neighbours 2 Ge at 1.74 Å
O ×8 at 0.2867 0.8207 0.8955; neighbours 2 Ge at 1.73–1.80 Å
O ×8 at 0.3719 0.5818 0.6579; neighbours 2 Ge at 1.72–1.77 Å
O ×8 at 0.1671 0.7075 0.6174; neighbours 2 Ge at 1.72–1.74 Å
O ×8 at 0.2310 0.9870 0.0281; neighbours 2 Ge at 1.72–1.79 Å
O ×8 at 0.0937 0.7400 0.9302; neighbours 1 N at 1.35 Å, 2 Ge at 1.84–2.17 Å
O ×8 at 0.0612 0.9700 0.1113; neighbours 2 Ge at 1.71–1.76 Å
Volume 358.1 Å³ per formula unit, formation energy -737 kcal/mol